Lowest-energy products of mixtures of solids, 0 K (computed, from a machine-learned potential)

ZnI2 + Bi: no products of lower energy found
2 Na2O + Nb2O5 ⟶ Na3NbO4 + NaNbO3   -4.81 ± 0.2 eV
7 ZrBr4 + 14 Mn ⟶ 8 MnBr2 + 4 ZrBr3 + 3 ZrMn2   -8.21 ± 0.8 eV
Li2S + Er2S3 ⟶ 2 LiErS2   -0.49 ± 0.18 eV